Polymorphs of Li2CoP2O7 (computed, machine-learned potential, ±7 meV/atom)

a) P2_1/c, 130.0 Å³ per formula unit, energy above the lowest 27 meV/atom; a = 8.076 Å, b = 4.989 Å, c = 14.064 Å, β = 113.5 °
   Li: 4 to 5 O at 1.84–2.26 Å
   Co: 5 O at 1.97–2.21 Å
   P: 4 O at 1.50–1.61 Å
   O: 1 to 2 P at 1.50–1.61 Å, 0 to 2 Li at 1.84–2.26 Å, 0 to 1 Co at 1.97–2.21 Å

b) Pna2_1, 134.5 Å³ per formula unit, energy above the lowest 39 meV/atom; a = 14.850 Å, b = 9.689 Å, c = 7.481 Å
   Li: 4 O at 1.92–2.33 Å
   Co: 4 O at 1.96–2.01 Å
   P: 4 O at 1.50–1.63 Å
   O: 1 to 2 P at 1.50–1.63 Å, 0 to 1 Co at 1.96–2.01 Å, 0 to 3 Li at 1.92–2.33 Å

c) P2_1, 134.8 Å³ per formula unit, energy above the lowest 0 meV/atom; a = 4.936 Å, b = 8.195 Å, c = 7.071 Å, β = 109.6 °
   Li: 4 O at 1.90–2.20 Å
   Co: 6 O at 2.03–2.20 Å
   P: 4 O at 1.51–1.60 Å
   O: 1 to 2 P at 1.51–1.60 Å, 0 to 2 Li at 1.90–2.20 Å, 0 to 1 Co at 2.03–2.20 Å

---

Polymorphs of Li2CoPO4F (±6 kJ/mol)

A) Pbcn, 90.2 Å³ per formula unit, energy above the lowest 30.3 kJ/mol; a = 5.038 Å, b = 12.766 Å, c = 11.219 Å
   Li: 3 to 4 O at 1.92–2.36 Å, 2 F at 1.94–2.29 Å
   Co: 4 O at 2.02–2.15 Å, 2 F at 2.04–2.19 Å
   P: 4 O at 1.51–1.55 Å
   O: 1 P at 1.51–1.55 Å, 0 to 2 Co at 2.02–2.15 Å, 1 to 3 Li at 1.92–2.36 Å
   F: 2 Co at 2.04–2.19 Å, 4 Li at 1.94–2.29 Å
B) Pnma, 89.0 Å³ per formula unit, energy above the lowest 0.0 kJ/mol; a = 10.385 Å, b = 6.350 Å, c = 10.798 Å
   Li: 0 to 1 F at 1.84–1.87 Å, 4 O at 1.99–2.30 Å
   Co: 4 O at 2.02–2.08 Å, 2 F at 2.12 Å
   P: 4 O at 1.52–1.55 Å
   O: 1 P at 1.52–1.55 Å, 0 to 2 Co at 2.02–2.08 Å, 1 to 3 Li at 1.99–2.30 Å
   F: 1 Li at 1.84–1.87 Å, 2 Co at 2.12 Å
C) C2, 89.7 Å³ per formula unit, energy above the lowest 32.2 kJ/mol; a = 7.184 Å, b = 7.765 Å, c = 7.305 Å, β = 118.3 °
   Li: 1 to 2 F at 1.85–2.36 Å, 3 to 5 O at 1.95–2.46 Å
   Co: 4 O at 2.02–2.09 Å, 2 F at 2.07–2.19 Å
   P: 4 O at 1.53 Å
   O: 1 P at 1.53 Å, 2 Li at 1.95–2.46 Å, 1 Co at 2.02–2.09 Å
   F: 2 to 4 Li at 1.85–2.36 Å, 2 Co at 2.07–2.19 Å

---

Polymorphs of Li2CoSi4O10 (±7 meV/atom)

1) P2_1/m, 212.5 Å³ per formula unit, energy above the lowest 49 meV/atom; a = 10.912 Å, b = 7.548 Å, c = 11.060 Å, β = 111.0 °
   Li: 4 to 5 O at 2.05–2.30 Å
   Co: 4 O at 1.95–1.99 Å
   Si: 4 O at 1.58–1.66 Å
   O: 1 to 2 Si at 1.58–1.66 Å, 0 to 2 Li at 2.05–2.30 Å, 0 to 1 Co at 1.95–1.99 Å

2) P-1, 193.6 Å³ per formula unit, energy above the lowest 0 meV/atom; a = 6.684 Å, b = 7.463 Å, c = 9.346 Å, α = 105.7 °, β = 97.8 °, γ = 115.6 °
   Li: 4 O at 1.86–2.43 Å
   Co: 5 O at 2.01–2.27 Å
   Si: 4 O at 1.57–1.65 Å
   O: 1 to 2 Si at 1.57–1.65 Å, 0 to 1 Li at 1.86–2.43 Å, 0 to 2 Co at 2.01–2.27 Å

3) P2_1/c, 236.6 Å³ per formula unit, energy above the lowest 11 meV/atom; a = 7.202 Å, b = 9.841 Å, c = 14.995 Å, β = 117.1 °
   Li: 3 O at 1.87–1.97 Å
   Co: 4 O at 1.92–2.09 Å
   Si: 4 O at 1.58–1.67 Å
   O: 1 to 2 Si at 1.58–1.67 Å, 0 to 2 Li at 1.87–1.97 Å, 0 to 1 Co at 1.92–2.09 Å

---

Polymorphs of Li2CoSiO4 (±5 kJ/mol)

a) P2_1/c, 84.1 Å³ per formula unit, energy above the lowest 36.0 kJ/mol; a = 6.055 Å, b = 5.247 Å, c = 10.596 Å, β = 91.9 °
   Li: 4 O at 1.93–2.01 Å
   Co: 4 O at 1.93–2.07 Å
   Si: 4 O at 1.60–1.68 Å
   O: 1 Si at 1.60–1.68 Å, 1 to 3 Li at 1.93–2.01 Å, 0 to 2 Co at 1.93–2.07 Å
b) Pnma, 80.9 Å³ per formula unit, energy above the lowest 2.1 kJ/mol; a = 10.720 Å, b = 6.128 Å, c = 4.928 Å
   Li: 4 O at 1.92–1.98 Å
   Co: 4 O at 1.98–2.00 Å
   Si: 4 O at 1.63 Å
   O: 1 Si at 1.63 Å, 2 Li at 1.92–1.98 Å, 1 Co at 1.98–2.00 Å
c) Pna2_1, 81.2 Å³ per formula unit, energy above the lowest 0.0 kJ/mol; a = 10.645 Å, b = 6.215 Å, c = 4.913 Å
   Li: 4 O at 1.91–2.05 Å
   Co: 4 O at 1.96–1.99 Å
   Si: 4 O at 1.63 Å
   O: 1 Si at 1.63 Å, 2 Li at 1.91–2.05 Å, 1 Co at 1.96–1.99 Å
d) P3_121, 80.3 Å³ per formula unit, energy above the lowest 62.3 kJ/mol; a = 4.945 Å, c = 11.378 Å
   Li: 4 O at 1.90–2.03 Å
   Co: 4 O at 1.98–2.02 Å
   Si: 4 O at 1.63 Å
   O: 1 Si at 1.63 Å, 2 Li at 1.90–2.03 Å, 1 Co at 1.98–2.02 Å
e) Pna2_1, 80.8 Å³ per formula unit, energy above the lowest 11.0 kJ/mol; a = 10.625 Å, b = 6.172 Å, c = 4.931 Å
   Li: 4 O at 1.90–2.01 Å
   Co: 4 O at 1.95–1.99 Å
   Si: 4 O at 1.63 Å
   O: 1 Si at 1.63 Å, 2 Li at 1.90–2.01 Å, 1 Co at 1.95–1.99 Å
f) Pca2_1, 86.2 Å³ per formula unit, energy above the lowest 43.3 kJ/mol; a = 10.292 Å, b = 5.195 Å, c = 12.899 Å
   Li: 4 O at 1.87–2.14 Å
   Co: 4 O at 1.91–2.00 Å
   Si: 4 O at 1.62 Å
   O: 1 Si at 1.62 Å, 2 Li at 1.87–2.14 Å, 1 Co at 1.91–2.00 Å

---

Polymorphs of Li2Cr2O9 (±7 meV/atom)

1) P-1, 211.4 Å³ per formula unit, energy above the lowest 0 meV/atom; a = 7.379 Å, b = 7.404 Å, c = 8.867 Å, α = 85.8 °, β = 85.7 °, γ = 61.1 °
   Li: 4 O at 1.92–1.97 Å
   Cr: 4 O at 1.61–1.76 Å
   O: 0 to 2 Cr at 1.61–1.76 Å, 0 to 2 Li at 1.92–1.97 Å, 0 to 1 O at 1.21 Å
2) C2/c, 166.2 Å³ per formula unit, energy above the lowest 197 meV/atom; a = 13.758 Å, b = 7.742 Å, c = 6.348 Å, β = 100.5 °
   Li: 6 O at 1.99–2.24 Å
   Cr: 5 O at 1.60–2.09 Å
   O: 1 to 2 Cr at 1.60–2.09 Å, 0 to 2 Li at 1.99–2.24 Å, 0 to 1 O at 1.44 Å

---

Polymorphs of Li2Cr2P3O12 (±12 kJ/mol)

1) P-1, 211.5 Å³ per formula unit, energy above the lowest 0.0 kJ/mol
   Li: 4 O at 1.92–2.08 Å
   Cr: 6 O at 1.82–2.00 Å
   P: 4 O at 1.50–1.57 Å
   O: 1 P at 1.50–1.57 Å, 0 to 2 Li at 1.92–2.08 Å, 1 Cr at 1.82–2.00 Å
2) P-1, 212.0 Å³ per formula unit, energy above the lowest 10.0 kJ/mol
   Li: 4 to 5 O at 1.95–2.21 Å
   Cr: 6 O at 1.85–1.99 Å
   P: 4 O at 1.49–1.56 Å
   O: 1 P at 1.49–1.56 Å, 1 Cr at 1.85–1.99 Å, 0 to 1 Li at 1.95–2.21 Å